## Crystal structures (calculated, ±1.2 kcal/mol per atom)

Nd2C3
Space group I-43d (No. 220), 40 atoms in the conventional cell
Cell: a = 8.478 Å
Nd ×16 at 0.3023 0.3023 0.3023
C ×24 at 0.0000 0.7500 0.0466
Volume 76.2 Å³ per formula unit, formation energy −40 kcal/mol

---

NdCO4
Space group Pnma (No. 62), 24 atoms in the conventional cell
Cell: a = 7.300 Å, b = 4.933 Å, c = 8.054 Å
Nd ×4 at 0.8589 0.2500 0.6731
C ×4 at 0.8029 0.2500 0.3149
O ×4 at 0.5447 0.2500 0.5849
O ×4 at 0.8012 0.7500 0.6890
O ×8 at 0.1487 0.9754 0.6182
Volume 72.5 Å³ per formula unit, formation energy −311 kcal/mol

---

NdC3O11
Space group P1 (No. 1), 60 atoms in the conventional cell
Cell: a = 9.154 Å, b = 9.878 Å, c = 11.232 Å, α = 90.45 °, β = 110.93 °, γ = 94.66 °
Nd ×1 at 0.7385 0.3255 0.5726
Nd ×1 at 0.6756 0.7552 0.4450
Nd ×1 at 0.2618 0.6746 0.4271
Nd ×1 at 0.3248 0.2449 0.5550
C ×1 at 0.3966 0.3515 0.2330
C ×1 at 0.0400 0.8450 0.7177
C ×1 at 0.6030 0.6485 0.7665
C ×1 at 0.9599 0.1545 0.2825
C ×1 at 0.9393 0.5460 0.4584
C ×1 at 0.5738 0.0187 0.5605
C ×1 at 0.0609 0.4540 0.5413
C ×1 at 0.4266 0.9814 0.4394
C ×1 at 0.0691 0.2067 0.8068
C ×1 at 0.3832 0.7564 0.1375
C ×1 at 0.9311 0.7934 0.1931
C ×1 at 0.6174 0.2437 0.8624
O ×1 at 0.5079 0.4269 0.2555
O ×1 at 0.9478 0.7679 0.6448
O ×1 at 0.4919 0.5728 0.7439
O ×1 at 0.0522 0.2314 0.3557
O ×1 at 0.8062 0.5351 0.4696
O ×1 at 0.6796 0.9417 0.5896
O ×1 at 0.1940 0.4648 0.5300
O ×1 at 0.3208 0.0583 0.4104
O ×1 at 0.0201 0.3753 0.6110
O ×1 at 0.4267 0.8714 0.3796
O ×1 at 0.9802 0.6249 0.3888
O ×1 at 0.5737 0.1287 0.6204
O ×1 at 0.7208 0.2260 0.4330
O ×1 at 0.5487 0.6416 0.5052
O ×1 at 0.2796 0.7740 0.5668
O ×1 at 0.4515 0.3583 0.4945
O ×1 at 0.9404 0.1693 0.7427
O ×1 at 0.5038 0.7193 0.1997
O ×1 at 0.0599 0.8308 0.2571
O ×1 at 0.4968 0.2809 0.8004
O ×1 at 0.7571 0.4169 0.7167
O ×1 at 0.7927 0.8680 0.3831
O ×1 at 0.2430 0.5833 0.2829
O ×1 at 0.2080 0.1321 0.6172
O ×1 at 0.8048 0.7580 0.1267
O ×1 at 0.7354 0.2070 0.9264
O ×1 at 0.1954 0.2421 0.8732
O ×1 at 0.2652 0.7930 0.0733
O ×1 at 0.7131 0.7256 0.7911
O ×1 at 0.8673 0.0808 0.2083
O ×1 at 0.2863 0.2747 0.2085
O ×1 at 0.1326 0.9191 0.7917
O ×1 at 0.0060 0.6084 0.9065
O ×1 at 0.5110 0.1435 0.0871
O ×1 at 0.9924 0.3909 0.0962
O ×1 at 0.4894 0.8568 0.9128
O ×1 at 0.8996 0.4578 0.1180
O ×1 at 0.4907 0.9451 0.8395
O ×1 at 0.0982 0.5412 0.8841
O ×1 at 0.5091 0.0553 0.1603
O ×1 at 0.0511 0.0445 0.0261
O ×1 at 0.4299 0.5071 0.9823
O ×1 at 0.9490 0.9556 0.9738
O ×1 at 0.5685 0.4938 0.0168
Volume 236.2 Å³ per formula unit, formation energy −432 kcal/mol

* * *

Nd12Os5C15
Space group P-62m (No. 189), 32 atoms in the conventional cell
Cell: a = 10.866 Å, c = 5.237 Å
Nd ×3 at 0.7955 0.0000 0.5000; neighbours 4 C at 2.59–2.62 Å, 4 Os at 3.31 Å, 9 Nd at 3.60–4.01 Å
Nd ×6 at 0.2729 0.4584 0.0000; neighbours 6 C at 2.47–2.94 Å, 3 Os at 3.12–3.30 Å, 9 Nd at 3.49–3.87 Å
Nd ×3 at 0.4264 0.0000 0.5000; neighbours 8 C at 2.64–2.88 Å, 4 Os at 3.24–3.91 Å, 11 Nd at 3.84–4.01 Å
Os ×3 at 0.1588 0.0000 0.0000; neighbours 3 C at 1.88–2.03 Å, 2 Os at 2.99 Å, 8 Nd at 3.12–3.91 Å
Os ×2 at 0.3333 0.6667 0.5000; neighbours 3 C at 1.90 Å, 9 Nd at 3.24–3.30 Å
C ×3 at 0.3319 0.0000 0.0000; neighbours 1 C at 1.33 Å, 1 Os at 1.88 Å, 4 Nd at 2.57–2.81 Å
C ×3 at 0.7948 0.0000 0.0000; neighbours 2 Os at 2.03 Å, 4 Nd at 2.47–2.62 Å
C ×3 at 0.4544 0.0000 0.0000; neighbours 1 C at 1.33 Å, 6 Nd at 2.62–2.94 Å
C ×6 at 0.2849 0.4724 0.5000; neighbours 1 Os at 1.90 Å, 5 Nd at 2.59–2.88 Å
Volume 535.5 Å³ per formula unit, formation energy -260 kcal/mol
Same arrangement of atoms: Y12Os5C15, Pr12Os5C15, Dy12Os5C15, Pr12Re5C15

NdOs2CP
Space group Cmcm (No. 63), 20 atoms in the conventional cell
Cell: a = 3.886 Å, b = 11.001 Å, c = 7.053 Å
Nd ×4 at 0.5000 0.4545 0.7500; neighbours 4 C at 2.67 Å, 3 P at 3.03–3.14 Å, 10 Os at 3.19–3.44 Å, 4 Nd at 3.67–3.89 Å
P ×4 at 0.0000 0.2301 0.7500; neighbours 6 Os at 2.42–2.48 Å, 3 Nd at 3.03–3.14 Å
Os ×8 at 0.5000 0.1678 0.5543; neighbours 1 C at 1.89 Å, 3 P at 2.42–2.48 Å, 3 Os at 2.76 Å, 5 Nd at 3.19–3.44 Å
C ×4 at 0.5000 0.0000 0.5000; neighbours 2 Os at 1.89 Å, 4 Nd at 2.67 Å
Volume 75.4 Å³ per formula unit, formation energy -57 kcal/mol

Nd2Re2Si2C
Space group C2/m (No. 12), 14 atoms in the conventional cell
Cell: a = 11.002 Å, b = 4.039 Å, c = 7.071 Å, β = 127.83 °
Nd ×4 at 0.4272 0.0000 0.6996; neighbours 2 C at 2.67 Å, 5 Si at 3.08–3.16 Å, 6 Re at 3.27–3.42 Å, 6 Nd at 3.50–4.04 Å
Re ×4 at 0.7935 0.0000 0.9120; neighbours 1 C at 1.95 Å, 3 Si at 2.46 Å, 2 Re at 2.83 Å, 6 Nd at 3.27–3.42 Å
Si ×4 at 0.3565 0.5000 0.3108; neighbours 3 Re at 2.46 Å, 1 Si at 2.60 Å, 5 Nd at 3.08–3.16 Å
C ×2 at 0.0000 0.0000 0.0000; neighbours 2 Re at 1.95 Å, 4 Nd at 2.67 Å
Volume 124.1 Å³ per formula unit, formation energy -100 kcal/mol

NdRhC2
Space group Amm2 (No. 38), 8 atoms in the conventional cell
Cell: a = 3.621 Å, b = 4.701 Å, c = 6.566 Å
Nd ×2 at 0.0000 0.0000 0.9753; neighbours 8 C at 2.75–2.83 Å, 6 Rh at 3.06 Å, 8 Nd at 3.62–4.70 Å
Rh ×2 at 0.5000 0.0000 0.3518; neighbours 4 C at 2.10–2.14 Å, 6 Nd at 3.06 Å
C ×4 at 0.5000 0.1428 0.6605; neighbours 1 C at 1.34 Å, 2 Rh at 2.10–2.14 Å, 4 Nd at 2.75–2.83 Å
Volume 55.9 Å³ per formula unit, formation energy -35 kcal/mol

Nd2WC2
Space group P4_2/mnm (No. 136), 20 atoms in the conventional cell
Cell: a = 5.747 Å, c = 10.320 Å
Nd ×8 at 0.1947 0.1947 0.3433; neighbours 4 C at 2.48–2.64 Å, 10 Nd at 3.17–4.96 Å, 5 W at 3.30–3.55 Å
W ×4 at 0.1781 0.1781 0.0000; neighbours 4 C at 2.08–2.11 Å, 1 W at 2.90 Å, 10 Nd at 3.30–3.55 Å
C ×4 at 0.0000 0.0000 0.1441; neighbours 2 W at 2.08 Å, 4 Nd at 2.48–2.59 Å
C ×4 at 0.5000 0.0000 0.0000; neighbours 2 W at 2.11 Å, 4 Nd at 2.64 Å
Volume 85.2 Å³ per formula unit, formation energy -38 kcal/mol
Same arrangement of atoms: Pr2WC2, Nd2MoC2, Ce2WC2, Pr2MoC2

NiC4
Space group P4_2/mmc (No. 131), 20 atoms in the conventional cell
Cell: a = 5.013 Å, c = 8.839 Å
Ni ×2 at 0.0000 0.5000 0.5000; neighbours 8 C at 1.88–2.19 Å
Ni ×2 at 0.0000 0.0000 0.2500; neighbours 8 C at 1.88–2.30 Å
C ×8 at 0.0000 0.3742 0.2633; neighbours 1 C at 1.26 Å, 2 Ni at 1.88–2.19 Å
C ×4 at 0.3754 0.5000 0.5000; neighbours 1 C at 1.25 Å, 1 Ni at 1.88 Å
C ×4 at 0.1257 0.0000 0.0000; neighbours 1 C at 1.26 Å, 3 Ni at 1.88–2.30 Å
Volume 55.5 Å³ per formula unit, formation energy 183 kcal/mol

NiC
Space group Fm-3m (No. 225), 8 atoms in the conventional cell
Cell: a = 4.048 Å
Ni ×4 at 0.0000 0.0000 0.5000; neighbours 6 C at 2.02 Å, 12 Ni at 2.86 Å
C ×4 at 0.0000 0.0000 0.0000; neighbours 6 Ni at 2.02 Å
Volume 16.6 Å³ per formula unit, formation energy 48 kcal/mol
Same arrangement of atoms: ErSb, UAs, CeTe, RbSb

NiC2O6
Space group Cccm (No. 66), 72 atoms in the conventional cell
Cell: a = 7.452 Å, b = 7.839 Å, c = 21.538 Å
Ni ×4 at 0.7500 0.7500 0.5000; neighbours 2 O at 1.62 Å
Ni ×4 at 0.0000 0.5000 0.7500; neighbours 2 O at 1.62 Å
C ×8 at 0.0000 0.0000 0.6680; neighbours 2 O at 1.16 Å
C ×8 at 0.2500 0.2500 0.9195; neighbours 2 O at 1.16 Å
O ×8 at 0.7100 0.5475 0.5000; neighbours 1 Ni at 1.62 Å
O ×16 at 0.0973 0.2799 0.9192; neighbours 1 C at 1.16 Å
O ×16 at 0.6549 0.5141 0.6677; neighbours 1 C at 1.16 Å
O ×8 at 0.0000 0.2940 0.7500; neighbours 1 Ni at 1.62 Å
Volume 157.3 Å³ per formula unit, formation energy -167 kcal/mol